# Ternary oxides from ZnO and oxides of group 5 (computed, machine-learned potential, ±20 kJ/mol)

element  reaction                  energy per formula unit of product (kJ/mol)  change in volume (%)
V        V2O5 + 4 ZnO → Zn4V2O9    −31                                          −1.0
Nb       Nb2O5 + 4 ZnO → Zn4Nb2O9  1                                            −8.1
Ta       Ta2O5 + 4 ZnO → Zn4Ta2O9  2                                            −7.9

---

# Relaxed crystal structures (±0.03 eV/atom)

### BaGdFe4O7
Space group Cc (No. 9), 52 atoms in the conventional cell
Cell: a = 6.439 Å, b = 10.939 Å, c = 10.285 Å, β = 91.65 °
Ba ×4; neighbours 10 O at 2.71–3.64 Å
Gd ×4; neighbours 6 O at 2.28–2.36 Å
Fe ×4; neighbours 4 O at 1.94–2.03 Å
Fe ×4; neighbours 4 O at 1.93–2.05 Å
Fe ×4; neighbours 4 O at 1.94–2.08 Å
Fe ×4; neighbours 4 O at 1.89–1.91 Å
O ×4; neighbours 2 Fe at 1.93 Å, 1 Gd at 2.28 Å, 2 Ba at 2.76–3.64 Å
O ×4; neighbours 2 Fe at 1.94 Å, 1 Gd at 2.28 Å, 2 Ba at 2.80–3.43 Å
O ×4; neighbours 2 Fe at 1.94 Å, 1 Gd at 2.28 Å, 1 Ba at 2.71 Å
O ×4; neighbours 2 Fe at 1.89–1.99 Å, 1 Gd at 2.31 Å, 1 Ba at 2.81 Å
O ×4; neighbours 2 Fe at 1.89–2.03 Å, 1 Gd at 2.33 Å, 2 Ba at 2.75–3.60 Å
O ×4; neighbours 2 Fe at 1.89–2.04 Å, 1 Gd at 2.36 Å, 2 Ba at 2.79–3.56 Å
O ×4; neighbours 4 Fe at 1.91–2.08 Å
Volume 181.1 Å³ per formula unit, formation energy −2.186 eV/atom

---

### Lu2SiO5
Space group P2_1/c (No. 14), 32 atoms in the conventional cell
Cell: a = 8.984 Å, b = 6.645 Å, c = 6.574 Å, β = 102.78 °
Lu ×4; neighbours 7 O at 2.16–2.51 Å
Lu ×4; neighbours 8 O at 2.20–3.06 Å
Si ×4; neighbours 4 O at 1.60–1.66 Å
O ×4; neighbours 4 Lu at 2.16–2.26 Å
O ×4; neighbours 1 Si at 1.60 Å, 2 Lu at 2.27–2.33 Å
O ×4; neighbours 1 Si at 1.66 Å, 3 Lu at 2.32–2.51 Å
O ×4; neighbours 1 Si at 1.65 Å, 3 Lu at 2.20–2.41 Å
O ×4; neighbours 1 Si at 1.62 Å, 3 Lu at 2.21–3.06 Å
Volume 95.7 Å³ per formula unit, formation energy −3.743 eV/atom

---

# Ternary oxides from Cs2O and oxides of group 14 (±0.15 eV)

| element | reaction | reaction energy per formula unit formed (eV) |
| --- | --- | --- |
| C | CO2 + 2 Cs2O → Cs4CO4 | -2.04 |
| Si | SiO2 + 2 Cs2O → Cs4SiO4 | -3.67 |
| Ge | GeO2 + 2 Cs2O → Cs4GeO4 | -3.84 |
| Sn | SnO2 + 2 Cs2O → Cs4SnO4 | -2.54 |
| Pb | PbO2 + 2 Cs2O → Cs4PbO4 | -3.02 |

---

# Relaxed crystal structures (±6 kJ/mol per atom)

### Mn6O7F5
Space group P1 (No. 1), 36 atoms in the conventional cell
Cell: a = 4.452 Å, b = 5.527 Å, c = 14.985 Å, α = 89.91 °, β = 88.70 °, γ = 89.61 °
Mn ×1 at 0.0165 0.1445 0.4053; neighbours 3 O at 1.86–1.95 Å, 3 F at 1.96–2.08 Å
Mn ×1 at 0.0271 0.8372 0.2415; neighbours 4 O at 1.86–2.07 Å, 2 F at 1.93–2.20 Å
Mn ×1 at 0.0099 0.1593 0.0790; neighbours 3 O at 1.89–1.94 Å, 3 F at 2.00–2.08 Å
Mn ×1 at 0.0207 0.1678 0.7453; neighbours 4 O at 1.87–2.13 Å, 2 F at 2.03–2.26 Å
Mn ×1 at 0.9903 0.8434 0.5747; neighbours 3 O at 1.90–1.98 Å, 3 F at 2.00–2.10 Å
Mn ×1 at 0.0585 0.8584 0.9121; neighbours 3 O at 1.83–2.03 Å, 3 F at 1.93–2.19 Å
Mn ×1 at 0.5015 0.3440 0.5900; neighbours 3 O at 1.89–1.96 Å, 3 F at 1.94–2.07 Å
Mn ×1 at 0.4931 0.3652 0.9263; neighbours 4 O at 1.79–1.91 Å, 2 F at 1.99–2.04 Å
Mn ×1 at 0.5043 0.3690 0.2607; neighbours 4 O at 1.79–1.94 Å, 2 F at 1.94–1.99 Å
Mn ×1 at 0.5148 0.6479 0.0871; neighbours 4 O at 1.90–1.97 Å, 2 F at 2.08–2.11 Å
Mn ×1 at 0.4978 0.6440 0.4206; neighbours 4 O at 1.90–1.99 Å, 2 F at 2.07–2.11 Å
Mn ×1 at 0.4906 0.6376 0.7547; neighbours 3 O at 1.85–1.95 Å, 3 F at 1.95–2.13 Å
O ×1 at 0.2424 0.1091 0.3000; neighbours 3 Mn at 1.86–2.00 Å
O ×1 at 0.2100 0.1061 0.6346; neighbours 3 Mn at 1.87–1.98 Å
O ×1 at 0.2507 0.1258 0.9699; neighbours 3 Mn at 1.82–1.94 Å
O ×1 at 0.2236 0.8898 0.1322; neighbours 3 Mn at 1.86–1.97 Å
O ×1 at 0.2129 0.8800 0.4659; neighbours 3 Mn at 1.90–1.93 Å
O ×1 at 0.2376 0.8981 0.8024; neighbours 3 Mn at 1.83–1.97 Å
O ×1 at 0.2744 0.5924 0.3156; neighbours 3 Mn at 1.79–2.07 Å
O ×1 at 0.2829 0.4085 0.8216; neighbours 3 Mn at 1.85–2.13 Å
O ×1 at 0.2919 0.6061 0.9817; neighbours 3 Mn at 1.79–2.03 Å
O ×1 at 0.7332 0.3803 0.0298; neighbours 3 Mn at 1.89–1.95 Å
O ×1 at 0.7269 0.6165 0.1961; neighbours 3 Mn at 1.91–1.95 Å
O ×1 at 0.7267 0.3778 0.3604; neighbours 3 Mn at 1.81–1.99 Å
O ×1 at 0.7085 0.6139 0.5306; neighbours 3 Mn at 1.92–1.96 Å
O ×1 at 0.7136 0.3759 0.6968; neighbours 3 Mn at 1.89–1.94 Å
F ×1 at 0.2574 0.3855 0.1560; neighbours 3 Mn at 1.94–2.11 Å
F ×1 at 0.2472 0.3738 0.4870; neighbours 3 Mn at 1.94–2.11 Å
F ×1 at 0.2208 0.6037 0.6473; neighbours 3 Mn at 2.00–2.07 Å
F ×1 at 0.7612 0.6234 0.8698; neighbours 3 Mn at 1.98–2.13 Å
F ×1 at 0.7492 0.1345 0.1890; neighbours 3 Mn at 1.99–2.20 Å
F ×1 at 0.7450 0.1135 0.5094; neighbours 3 Mn at 1.96–2.10 Å
F ×1 at 0.7679 0.8733 0.3457; neighbours 3 Mn at 1.93–2.08 Å
F ×1 at 0.7854 0.8849 0.0139; neighbours 3 Mn at 1.93–2.08 Å
F ×1 at 0.7662 0.1404 0.8586; neighbours 3 Mn at 1.99–2.19 Å
F ×1 at 0.7395 0.8683 0.6884; neighbours 3 Mn at 1.95–2.26 Å
Volume 184.3 Å³ per formula unit, formation energy -3848 kJ/mol

### UH36C12P2N6Br2O4
Space group P4_12_12 (No. 92), 252 atoms in the conventional cell
Cell: a = 10.301 Å, c = 23.501 Å
U ×4 at 0.5179 0.4821 0.7500; neighbours 4 O at 1.78–2.28 Å, 2 Br at 2.81–2.84 Å
P ×8 at 0.2783 0.2085 0.7624; neighbours 1 O at 1.51 Å, 3 N at 1.63 Å
H ×8 at 0.1923 0.3357 0.6701; neighbours 1 C at 1.09 Å
H ×8 at 0.0491 0.2394 0.6710; neighbours 1 C at 1.09 Å
H ×8 at 0.1728 0.2070 0.6205; neighbours 1 C at 1.09 Å
H ×8 at 0.2313 0.9521 0.7263; neighbours 1 C at 1.09 Å
H ×8 at 0.2111 0.9837 0.6527; neighbours 1 C at 1.09 Å
H ×8 at 0.0775 0.9990 0.6990; neighbours 1 C at 1.09 Å
H ×8 at 0.2881 0.3960 0.8433; neighbours 1 C at 1.09 Å
H ×8 at 0.1771 0.3146 0.8888; neighbours 1 C at 1.09 Å
H ×8 at 0.1229 0.4419 0.8433; neighbours 1 C at 1.09 Å
H ×8 at 0.0149 0.1531 0.7657; neighbours 1 C at 1.09 Å
H ×8 at 0.9608 0.2893 0.8040; neighbours 1 C at 1.09 Å
H ×8 at 0.0185 0.1514 0.8414; neighbours 1 C at 1.09 Å
H ×8 at 0.5005 0.0911 0.7335; neighbours 1 C at 1.09 Å
H ×8 at 0.4474 0.9338 0.7556; neighbours 1 C at 1.09 Å
H ×8 at 0.5476 0.0303 0.8003; neighbours 1 C at 1.09 Å
H ×8 at 0.2223 0.0742 0.8636; neighbours 1 C at 1.09 Å
H ×8 at 0.3785 0.0097 0.8759; neighbours 1 C at 1.09 Å
H ×8 at 0.2686 0.9248 0.8316; neighbours 1 C at 1.09 Å
C ×8 at 0.1542 0.2380 0.6641; neighbours 3 H at 1.09 Å, 1 N at 1.46 Å
C ×8 at 0.1824 0.0137 0.6955; neighbours 3 H at 1.09 Å, 1 N at 1.45 Å
C ×8 at 0.1894 0.3596 0.8470; neighbours 3 H at 1.09 Å, 1 N at 1.46 Å
C ×8 at 0.0324 0.2114 0.8036; neighbours 3 H at 1.09 Å, 1 N at 1.46 Å
C ×8 at 0.4684 0.0329 0.7695; neighbours 3 H at 1.09 Å, 1 N at 1.46 Å
C ×8 at 0.3021 0.0215 0.8440; neighbours 3 H at 1.09 Å, 1 N at 1.46 Å
Br ×4 at 0.7108 0.2892 0.7500; neighbours 1 U at 2.81 Å
Br ×4 at 0.3228 0.6772 0.7500; neighbours 1 U at 2.84 Å
N ×8 at 0.2170 0.1492 0.7038; neighbours 2 C at 1.45 Å, 1 P at 1.63 Å
N ×8 at 0.1622 0.2673 0.8016; neighbours 2 C at 1.46 Å, 1 P at 1.63 Å
N ×8 at 0.3543 0.0923 0.7955; neighbours 2 C at 1.46 Å, 1 P at 1.63 Å
O ×8 at 0.3698 0.3174 0.7471; neighbours 1 P at 1.51 Å, 1 U at 2.28 Å
O ×8 at 0.5195 0.4869 0.6742; neighbours 1 U at 1.78 Å
Volume 623.5 Å³ per formula unit, formation energy -2740 kJ/mol

### La13Mn14O42
Space group R3 (No. 146), 207 atoms in the conventional cell
Cell: a = 14.542 Å, c = 13.260 Å
La ×9 at 0.7619 0.9532 0.4158; neighbours 12 O at 2.43–3.03 Å
La ×9 at 0.4738 0.0917 0.4171; neighbours 12 O at 2.47–3.09 Å
La ×9 at 0.9556 0.1861 0.5878; neighbours 12 O at 2.43–3.12 Å
La ×3 at 0.0000 0.0000 0.2490; neighbours 12 O at 2.45–3.09 Å
La ×9 at 0.3801 0.4823 0.5789; neighbours 12 O at 2.43–3.12 Å
Mn ×3 at 0.0000 0.0000 0.9995; neighbours 6 O at 1.95–1.99 Å
Mn ×9 at 0.0481 0.8102 0.6660; neighbours 6 O at 1.94–1.99 Å
Mn ×9 at 0.8089 0.7624 0.3340; neighbours 6 O at 1.93–1.97 Å
Mn ×9 at 0.8577 0.5722 0.4997; neighbours 6 O at 1.94–1.98 Å
Mn ×9 at 0.5693 0.7139 0.4999; neighbours 6 O at 1.92–1.99 Å
Mn ×3 at 0.0000 0.0000 0.5014; neighbours 6 O at 1.95–1.98 Å
O ×9 at 0.7587 0.8412 0.2518; neighbours 2 Mn at 1.96 Å, 4 La at 2.50–3.09 Å
O ×9 at 0.2459 0.5341 0.5937; neighbours 2 Mn at 1.94 Å, 3 La at 2.43–2.93 Å
O ×9 at 0.1466 0.3192 0.5815; neighbours 2 Mn at 1.95 Å, 4 La at 2.47–3.02 Å
O ×9 at 0.9218 0.7614 0.7483; neighbours 2 Mn at 1.94–1.98 Å, 3 La at 2.43–2.69 Å
O ×9 at 0.9697 0.6803 0.5819; neighbours 2 Mn at 1.94–1.99 Å, 4 La at 2.49–3.12 Å
O ×9 at 0.1916 0.1254 0.2486; neighbours 2 Mn at 1.95–1.98 Å, 4 La at 2.45–3.12 Å
O ×9 at 0.9664 0.5731 0.4145; neighbours 2 Mn at 1.94–1.97 Å, 4 La at 2.47–3.02 Å
O ×9 at 0.5751 0.6058 0.5871; neighbours 2 Mn at 1.93–1.99 Å, 4 La at 2.49–3.07 Å
O ×9 at 0.1398 0.9305 0.7502; neighbours 2 Mn at 1.92–1.94 Å, 3 La at 2.63–2.77 Å
O ×9 at 0.6860 0.7193 0.4198; neighbours 2 Mn at 1.94–1.97 Å, 4 La at 2.47–3.01 Å
O ×9 at 0.8801 0.9949 0.5729; neighbours 2 Mn at 1.95 Å, 3 La at 2.43–2.93 Å
O ×9 at 0.9985 0.1092 0.4138; neighbours 2 Mn at 1.94–1.98 Å, 4 La at 2.47–3.03 Å
O ×9 at 0.7146 0.2541 0.4198; neighbours 2 Mn at 1.94–1.99 Å, 4 La at 2.48–3.09 Å
O ×9 at 0.8272 0.1444 0.4168; neighbours 2 Mn at 1.95 Å, 4 La at 2.45–3.04 Å
Volume 809.4 Å³ per formula unit, formation energy -19460 kJ/mol

### Li2FeSiO4
Space group P2_1/c (No. 14), 32 atoms in the conventional cell
Cell: a = 6.209 Å, b = 4.951 Å, c = 10.846 Å, β = 92.97 °
Li ×4 at 0.4911 0.8067 0.5840; neighbours 4 O at 1.94–1.99 Å
Li ×4 at 0.7232 0.3022 0.6735; neighbours 4 O at 1.94–2.11 Å
Fe ×4 at 0.0246 0.2881 0.9087; neighbours 4 O at 1.93–2.11 Å
Si ×4 at 0.7475 0.8093 0.8383; neighbours 4 O at 1.60–1.67 Å
O ×4 at 0.5471 0.6977 0.9101; neighbours 1 Si at 1.60 Å, 3 Li at 1.94–1.95 Å
O ×4 at 0.7514 0.1390 0.8382; neighbours 1 Si at 1.63 Å, 2 Li at 1.95 Å, 1 Fe at 1.97 Å
O ×4 at 0.7420 0.7009 0.6954; neighbours 1 Si at 1.64 Å, 1 Fe at 1.93 Å, 2 Li at 1.99 Å
O ×4 at 0.9829 0.7104 0.9060; neighbours 1 Si at 1.67 Å, 2 Fe at 2.01–2.11 Å, 1 Li at 2.11 Å
Volume 83.2 Å³ per formula unit, formation energy -1926 kJ/mol

---

# Ternary oxides from BaO and oxides of group 13 (±0.2 eV)

| element | reaction | reaction energy per formula unit formed (eV) |
| --- | --- | --- |
| B | 2 B2O3 + BaO = BaB4O7 | -2.88 |
| Al | 2 Al2O3 + BaO = BaAl4O7 | -0.97 |
| Ga | 2 Ga2O3 + BaO = BaGa4O7 | -1.06 |

---

# Ternary oxides from P2O5 and oxides of the alkali metals (±5 kcal/mol)

| element | reaction | energy per formula unit of product (kcal/mol) |
| --- | --- | --- |
| Li | 2 Li2O + P2O5 → Li4P2O7 | -148 |
| Na | 2 Na2O + P2O5 → Na4P2O7 | -201 |
| K | 2 K2O + P2O5 → K4P2O7 | -227 |

---

# Ternary oxides from SiO2 and oxides of the lanthanides (±13 kJ/mol)

element,reaction,reaction energy per formula unit formed (kJ/mol)
La,La2O3 + SiO2 = La2SiO5,-137
Nd,Nd2O3 + SiO2 = Nd2SiO5,-111
Sm,Sm2O3 + SiO2 = Sm2SiO5,-97
Eu,Eu2O3 + SiO2 = Eu2SiO5,-80
Gd,Gd2O3 + SiO2 = Gd2SiO5,-88
Tb,Tb2O3 + SiO2 = Tb2SiO5,-81
Dy,Dy2O3 + SiO2 = Dy2SiO5,-81
Ho,Ho2O3 + SiO2 = Ho2SiO5,-71
Er,Er2O3 + SiO2 = Er2SiO5,-79
Tm,Tm2O3 + SiO2 = Tm2SiO5,-61
Lu,Lu2O3 + SiO2 = Lu2SiO5,-62

---

# Ternary oxides from SrO and oxides of the 5d metals (±0.18 eV)

element  reaction                reaction energy per formula unit formed (eV)
Hf       HfO2 + 4 SrO = Sr4HfO6  −0.09
Ir       IrO2 + 4 SrO = Sr4IrO6  −0.95
Pt       PtO2 + 4 SrO = Sr4PtO6  −1.75